Mixtures of solids and their lowest-energy products at 0 K (calculated)

La2Te3 + U: no products of lower energy found

IrI3 + Tb → Ir + TbI3
Formation energies (kJ/mol): IrI3 -69.3; Tb 0.0; Ir 0.0; TbI3 -579.6.
ΔE = 1×(0.0) + 1×(-579.6) − 1×(-69.3) − 1×(0.0) ≈ -510 ± 10 kJ/mol

Tb2S3 + CdS: no products of lower energy found

Li2Te + Bi: no products of lower energy found

HfSe2 + Ir: no products of lower energy found

2 HoBr3 + 3 Sr = 2 Ho + 3 SrBr2
Formation energies (kJ/mol): HoBr3 -786; Sr 0; Ho 0; SrBr2 -710.
ΔE = 2×(0) + 3×(-710) − 2×(-786) − 3×(0) = -558 ± 20 kJ/mol